Polymorphs of Sr3Ru2N4 (computed, from a machine-learned potential, ±1.4 kcal/mol)

a) Pnna, 143.8 Å³ per formula unit, energy above the lowest 0.0 kcal/mol
   Sr: 6 N at 2.50–3.41 Å
   Sr: 6 N at 2.62–2.81 Å
   Ru: 4 N at 1.99–2.03 Å, 2 Ru at 2.60 Å
   Ru: 4 N at 1.98–2.11 Å, 2 Ru at 2.60 Å
   N: 2 Ru at 1.98 Å, 5 Sr at 2.54–3.41 Å
   N: 2 Ru at 2.03–2.11 Å, 4 Sr at 2.50–2.85 Å

b) C2/c, 140.0 Å³ per formula unit, energy above the lowest 13.9 kcal/mol
   Sr: 6 N at 2.60–2.90 Å
   Sr: 6 N at 2.60–2.71 Å
   Ru: 4 N at 1.94–2.11 Å, 1 Ru at 2.54 Å
   N: 2 Ru at 2.04–2.11 Å, 5 Sr at 2.71–2.90 Å
   N: 2 Ru at 1.94–2.04 Å, 4 Sr at 2.60–2.77 Å

Polymorphs of Sr3SbAs (±3 kJ/mol)

1) Pm, 201.3 Å³ per formula unit, relative energy 0.0 kJ/mol
   Sr: 2 As at 2.94–2.99 Å, 2 Sb at 3.62 Å, 8 Sr at 3.66–4.56 Å
   Sr: 2 As at 2.92–3.13 Å, 2 Sb at 3.61 Å, 8 Sr at 3.66–4.56 Å
   Sr: 2 As at 2.92 Å, 2 Sb at 3.44–3.55 Å, 8 Sr at 3.87–4.51 Å
   Sb: 6 Sr at 3.44–3.62 Å
   As: 6 Sr at 2.92–3.13 Å
2) Pmm2, 211.0 Å³ per formula unit, relative energy 8.4 kJ/mol
   Sr: 2 As at 3.09 Å, 2 Sb at 3.33 Å, 4 Sr at 3.77 Å
   Sr: 2 As at 3.11 Å, 2 Sb at 3.25 Å, 6 Sr at 3.76–3.82 Å
   Sr: 2 As at 3.19 Å, 2 Sb at 3.46 Å, 2 Sr at 3.76–3.82 Å
   Sb: 6 Sr at 3.25–3.46 Å
   As: 6 Sr at 3.09–3.19 Å

Polymorphs of Sr3Sc2N4 (±1.4 kcal/mol)

A) C2/c, 157.1 Å³ per formula unit, energy above the lowest 0.0 kcal/mol; a = 11.290 Å, b = 9.187 Å, c = 6.065 Å, β = 92.4 °
   Sr (0.613, 0.359, 0.056): 6 N at 2.66–3.31 Å
   Sr (0.500, 0.108, 0.750): 6 N at 2.65–2.77 Å
   Sc (0.295, 0.884, 0.593): 4 N at 2.09–2.19 Å
   N (0.619, 0.316, 0.515): 2 Sc at 2.12–2.19 Å, 5 Sr at 2.67–3.31 Å
   N (0.337, 0.924, 0.926): 2 Sc at 2.09 Å, 4 Sr at 2.65–2.75 Å

B) Pnna, 163.3 Å³ per formula unit, energy above the lowest 3.9 kcal/mol; a = 6.158 Å, b = 10.860 Å, c = 9.770 Å
   Sr (0.614, 0.654, 0.916): 6 N at 2.58–3.37 Å
   Sr (0.750, 0.000, 0.903): 6 N at 2.79–2.99 Å
   Sc (0.750, 0.000, 0.235): 4 N at 2.08–2.11 Å
   Sc (0.654, 0.750, 0.250): 4 N at 2.11–2.15 Å
   N (0.874, 0.853, 0.124): 2 Sc at 2.08–2.15 Å, 5 Sr at 2.64–3.37 Å
   N (0.500, 0.905, 0.338): 2 Sc at 2.11 Å, 4 Sr at 2.58–2.99 Å

Polymorphs of Sr3Ta2N4

A) C2/m, 175.2 Å³ per formula unit, energy above the lowest 0.0 kcal/mol; a = 9.487 Å, b = 16.176 Å, c = 5.708 Å, β = 126.9 °
   Sr (0.669, 0.368, 0.415): 5 N at 2.56–3.08 Å
   Sr (0.845, 0.500, 0.090): 6 N at 2.62–3.19 Å
   Ta (0.595, 0.198, 0.863): 4 N at 1.95–2.11 Å, 1 Ta at 2.89 Å
   N (0.653, 0.325, 0.875): 2 Ta at 1.95–2.11 Å, 4 Sr at 2.56–3.19 Å
   N (0.500, 0.133, 0.500): 2 Ta at 1.99 Å, 4 Sr at 2.85–2.87 Å
   N (0.000, 0.385, 0.000): 2 Ta at 2.02 Å, 4 Sr at 2.62–2.91 Å
B) Pnna, 160.3 Å³ per formula unit, energy above the lowest 19.5 kcal/mol; a = 6.110 Å, b = 10.644 Å, c = 9.861 Å
   Sr (0.114, 0.159, 0.921): 5 N at 2.64–3.08 Å
   Sr (0.250, 0.500, 0.898): 6 N at 2.78–3.13 Å
   Ta (0.250, 0.500, 0.236): 4 N at 2.00 Å, 2 Ta at 2.81 Å
   Ta (0.106, 0.250, 0.250): 4 N at 2.06–2.14 Å, 2 Ta at 2.81 Å
   N (0.314, 0.347, 0.123): 2 Ta at 2.01–2.06 Å, 4 Sr at 2.75–3.13 Å
   N (0.996, 0.424, 0.335): 2 Ta at 2.00–2.14 Å, 4 Sr at 2.64–2.87 Å

Polymorphs of Sr3TeO6 (±1.5 kcal/mol)

a) Ia-3, 153.9 Å³ per formula unit, relative energy 18.5 kcal/mol; a = 13.505 Å
   Sr: 7 O at 2.45–3.16 Å
   Te: 6 O at 1.93 Å
   O: 1 Te at 1.93 Å, 3 to 4 Sr at 2.45–3.16 Å
b) P2_1/c, 146.4 Å³ per formula unit, relative energy 1.8 kcal/mol; a = 5.835 Å, b = 6.023 Å, c = 10.164 Å, β = 124.9 °
   Sr: 6 to 8 O at 2.40–3.03 Å
   Te: 6 O at 1.92 Å
   O: 1 Te at 1.92 Å, 3 to 4 Sr at 2.40–3.03 Å
c) P-1, 142.0 Å³ per formula unit, relative energy 0.0 kcal/mol; a = 11.665 Å, b = 11.694 Å, c = 11.709 Å, α = 119.8 °, β = 119.7 °, γ = 90.3 °
   Sr: 7 to 10 O at 2.34–3.24 Å
   Te: 6 O at 1.88–1.95 Å
   O: 1 Te at 1.88–1.95 Å, 4 to 5 Sr at 2.34–3.24 Å

Polymorphs of Sr3U (±0.6 kcal/mol)

A) Fm-3m, 180.6 Å³ per formula unit, relative energy 0.0 kcal/mol; a = 8.972 Å
   Sr (0.250, 0.750, 0.750): 10 Sr at 3.88–4.49 Å, 4 U at 3.88 Å
   Sr (0.500, 0.500, 0.500): 8 Sr at 3.88 Å, 6 U at 4.49 Å
   U (0.500, 0.000, 0.500): 14 Sr at 3.88–4.49 Å
B) Pm-3m, 186.1 Å³ per formula unit, relative energy 0.1 kcal/mol; a = 5.709 Å
   Sr (0.500, 0.000, 0.000): 4 U at 4.04 Å, 8 Sr at 4.04 Å
   U (0.500, 0.500, 0.500): 12 Sr at 4.04 Å